Crystal structures (computed, from a machine-learned potential, ±0.05 eV per atom)

Ni2Ga3
Space group P-3m1 (No. 164), 5 atoms in the conventional cell
Cell: a = 4.031 Å, c = 4.860 Å
Ga ×2 at 0.6667 0.3333 0.3598; neighbours 5 Ni at 2.43–2.56 Å, 6 Ga at 2.70–2.91 Å
Ga ×1 at 0.0000 0.0000 0.0000; neighbours 6 Ni at 2.43 Å, 6 Ga at 2.91 Å
Ni ×2 at 0.6667 0.3333 0.8590; neighbours 8 Ga at 2.43–2.56 Å, 3 Ni at 2.70 Å
Volume 68.4 Å³ per formula unit, formation energy -2.36 eV per formula unit

BiSeClO3
Space group Pnma (No. 62), 24 atoms in the conventional cell
Cell: a = 11.842 Å, b = 5.265 Å, c = 6.918 Å
Bi ×4 at 0.5518 0.2500 0.7063; neighbours 5 O at 2.21–2.67 Å, 3 Cl at 2.94–3.10 Å
Se ×4 at 0.2109 0.7500 0.9887; neighbours 3 O at 1.69–1.71 Å
Cl ×4 at 0.9320 0.2500 0.3946; neighbours 3 Bi at 2.94–3.10 Å
O ×4 at 0.7678 0.7500 0.2871; neighbours 1 Se at 1.69 Å, 1 Bi at 2.21 Å
O ×8 at 0.8838 0.0094 0.9747; neighbours 1 Se at 1.71 Å, 2 Bi at 2.24–2.67 Å
Volume 107.8 Å³ per formula unit, formation energy -6.40 eV per formula unit

LaCo5
Space group Imma (No. 74), 24 atoms in the conventional cell
Cell: a = 7.852 Å, b = 8.758 Å, c = 5.121 Å
La ×4 at 0.5000 0.7500 0.7341; neighbours 18 Co at 2.87–3.29 Å, 8 La at 3.93–5.16 Å
Co ×8 at 0.5000 0.4122 0.7800; neighbours 9 Co at 2.43–3.25 Å, 3 La at 2.87–2.99 Å
Co ×4 at 0.2500 0.2500 0.7500; neighbours 8 Co at 2.43–2.54 Å, 4 La at 3.16–3.29 Å
Co ×8 at 0.2570 0.0000 0.5000; neighbours 8 Co at 2.44–2.56 Å, 4 La at 3.14–3.27 Å
Volume 88.0 Å³ per formula unit, formation energy -0.05 eV per formula unit

CrNi3
Space group Pm-3m (No. 221), 4 atoms in the conventional cell
Cell: a = 3.538 Å
Cr ×1 at 0.5000 0.5000 0.5000; neighbours 12 Ni at 2.50 Å
Ni ×3 at 0.5000 0.0000 0.0000; neighbours 4 Cr at 2.50 Å, 8 Ni at 2.50 Å
Volume 44.3 Å³ per formula unit, formation energy 0.09 eV per formula unit

Zn2CrN2
Space group C2/m (No. 12), 20 atoms in the conventional cell
Cell: a = 11.311 Å, b = 3.465 Å, c = 7.414 Å, β = 119.01 °
Zn ×4 at 0.8515 0.5000 0.0051; neighbours 4 N at 1.97–2.41 Å
Zn ×4 at 0.9099 0.0000 0.7093; neighbours 3 N at 2.00 Å
Cr ×4 at 0.1339 0.5000 0.6151; neighbours 3 N at 1.91–2.02 Å
N ×4 at 0.3051 0.5000 0.8617; neighbours 1 Cr at 1.91 Å, 4 Zn at 1.97–2.41 Å
N ×4 at 0.0065 0.5000 0.3086; neighbours 2 Cr at 1.93–2.02 Å, 3 Zn at 2.01–2.08 Å
Volume 63.5 Å³ per formula unit, formation energy 0.11 eV per formula unit

CuEuTeF
Space group P4/nmm (No. 129), 8 atoms in the conventional cell, origin choice 2
Cell: a = 4.195 Å, c = 9.135 Å
Eu ×2 at 0.7500 0.7500 0.1498; neighbours 4 F at 2.50 Å, 4 Te at 3.36 Å, 4 Cu at 3.83 Å
Cu ×2 at 0.7500 0.2500 0.5000; neighbours 4 Te at 2.66 Å, 4 Cu at 2.97 Å, 4 Eu at 3.83 Å
Te ×2 at 0.2500 0.2500 0.3216; neighbours 4 Cu at 2.66 Å, 4 Eu at 3.36 Å
F ×2 at 0.2500 0.7500 0.0000; neighbours 4 Eu at 2.50 Å
Volume 80.4 Å³ per formula unit, formation energy -8.60 eV per formula unit

LiBa4B3N6
Space group Im-3m (No. 229), 28 atoms in the conventional cell
Cell: a = 7.816 Å
Ba ×8 at 0.2500 0.2500 0.2500; neighbours 6 N at 2.83 Å
Li ×2 at 0.5000 0.5000 0.5000
B ×6 at 0.5000 0.0000 0.0000; neighbours 2 N at 1.35 Å
N ×12 at 0.3272 0.0000 0.0000; neighbours 1 B at 1.35 Å, 4 Ba at 2.83 Å
Volume 238.8 Å³ per formula unit, formation energy -15.66 eV per formula unit

MgPr2Si4
Space group Fddd (No. 70), 112 atoms in the conventional cell, origin choice 2
Cell: a = 7.716 Å, b = 9.033 Å, c = 35.099 Å
Pr ×32 at 0.9488 0.2098 0.9246; neighbours 8 Si at 2.98–3.38 Å, 4 Pr at 3.12–4.59 Å, 2 Mg at 3.28–3.54 Å
Mg ×16 at 0.0000 0.7500 0.7500; neighbours 4 Si at 2.74–2.91 Å, 2 Mg at 2.97 Å, 4 Pr at 3.28–3.54 Å
Si ×32 at 0.5603 0.2568 0.8906; neighbours 3 Si at 2.36–2.58 Å, 5 Pr at 2.98–3.38 Å
Si ×32 at 0.5748 0.2529 0.9576; neighbours 2 Si at 2.36–2.44 Å, 2 Mg at 2.74–2.91 Å, 3 Pr at 3.08–3.34 Å
Volume 152.9 Å³ per formula unit, formation energy -1.20 eV per formula unit

LiFeF3
Space group P6_322 (No. 182), 10 atoms in the conventional cell
Cell: a = 4.989 Å, c = 4.710 Å
Li ×2 at 0.0000 0.0000 0.7500; neighbours 6 F at 1.97 Å
Fe ×2 at 0.3333 0.6667 0.2500; neighbours 6 F at 2.08 Å
F ×6 at 0.3154 0.0000 0.0000; neighbours 2 Li at 1.97 Å, 2 Fe at 2.08 Å
Volume 50.7 Å³ per formula unit, formation energy -13.66 eV per formula unit

Li4Cu3Fe3V2O16
Space group P1 (No. 1), 28 atoms in the conventional cell
Cell: a = 5.787 Å, b = 5.801 Å, c = 9.370 Å, α = 89.11 °, β = 88.48 °, γ = 60.59 °
Li ×1 at 0.6550 0.6852 0.9038; neighbours 4 O at 1.91–1.97 Å
Li ×1 at 0.0206 0.9970 0.9879; neighbours 4 O at 1.81–2.04 Å
Li ×1 at 0.0082 0.9936 0.4886; neighbours 4 O at 1.78–2.03 Å
Li ×1 at 0.3273 0.3268 0.4021; neighbours 4 O at 1.93–1.97 Å
V ×1 at 0.6663 0.6559 0.5007; neighbours 6 O at 1.76–2.08 Å
V ×1 at 0.3489 0.3332 0.0040; neighbours 6 O at 1.74–2.21 Å
Fe ×1 at 0.8279 0.8261 0.2239; neighbours 6 O at 1.89–2.19 Å
Fe ×1 at 0.1856 0.6482 0.7246; neighbours 6 O at 1.75–2.37 Å
Fe ×1 at 0.6477 0.1624 0.7205; neighbours 6 O at 1.91–2.16 Å
Cu ×1 at 0.3499 0.8221 0.2166; neighbours 6 O at 1.90–2.21 Å
Cu ×1 at 0.8345 0.3456 0.2150; neighbours 6 O at 1.91–2.15 Å
Cu ×1 at 0.1583 0.1790 0.7112; neighbours 6 O at 1.88–2.30 Å
O ×1 at 0.3464 0.7881 0.5853; neighbours 1 V at 1.79 Å, 1 Li at 1.96 Å, 1 Fe at 1.97 Å, 1 Cu at 2.30 Å
O ×1 at 0.5238 0.5117 0.3438; neighbours 2 Cu at 1.96 Å, 1 Li at 1.97 Å, 1 V at 2.08 Å
O ×1 at 0.6742 0.6686 0.1075; neighbours 2 Cu at 1.91 Å, 1 Li at 1.91 Å, 1 Fe at 1.92 Å
O ×1 at 0.0011 0.0010 0.2987; neighbours 1 Li at 1.78 Å, 1 Fe at 1.89 Å, 2 Cu at 1.90 Å
O ×1 at 0.0030 0.9894 0.7954; neighbours 1 Li at 1.81 Å, 2 Fe at 1.85–1.94 Å, 1 Cu at 1.88 Å
O ×1 at 0.8235 0.3422 0.5845; neighbours 1 V at 1.77 Å, 1 Li at 1.98 Å, 1 Cu at 2.08 Å, 1 Fe at 2.16 Å
O ×1 at 0.5121 0.9552 0.3498; neighbours 1 Li at 1.94 Å, 1 Cu at 1.96 Å, 1 Fe at 1.96 Å, 1 V at 2.07 Å
O ×1 at 0.9598 0.5159 0.3488; neighbours 1 Li at 1.93 Å, 1 Fe at 1.96 Å, 1 Cu at 1.97 Å, 1 V at 2.03 Å
O ×1 at 0.1742 0.1859 0.0844; neighbours 1 V at 1.76 Å, 1 Li at 1.96 Å, 2 Cu at 2.08–2.21 Å
O ×1 at 0.8017 0.8315 0.5831; neighbours 1 V at 1.76 Å, 1 Li at 2.03 Å, 2 Fe at 2.11–2.37 Å
O ×1 at 0.0314 0.5328 0.8464; neighbours 1 Fe at 1.75 Å, 1 Li at 1.97 Å, 1 V at 2.21 Å, 1 Cu at 2.22 Å
O ×1 at 0.4587 0.0544 0.8500; neighbours 1 Fe at 1.91 Å, 1 Li at 1.93 Å, 1 Cu at 2.02 Å, 1 V at 2.03 Å
O ×1 at 0.3198 0.3496 0.6096; neighbours 2 Fe at 1.86–1.98 Å, 1 Cu at 1.90 Å, 1 Li at 1.95 Å
O ×1 at 0.1866 0.6499 0.0882; neighbours 1 V at 1.79 Å, 1 Li at 1.99 Å, 1 Cu at 2.09 Å, 1 Fe at 2.19 Å
O ×1 at 0.4977 0.4751 0.8466; neighbours 1 Li at 1.93 Å, 2 Fe at 1.97 Å, 1 V at 2.05 Å
O ×1 at 0.6556 0.1740 0.0866; neighbours 1 V at 1.74 Å, 1 Li at 2.04 Å, 1 Cu at 2.15 Å, 1 Fe at 2.18 Å
Volume 273.9 Å³ per formula unit, formation energy -46.14 eV per formula unit